Crystal structures (calculated, machine-learned potential, ±0.7 kcal/mol per atom)

### Ba6ZnMn2Cl6F12
Space group P-3 (No. 147), 27 atoms in the conventional cell
Cell: a = 10.018 Å, c = 5.804 Å
Ba ×6 at 0.4028 0.0919 0.7478; neighbours 6 F at 2.62–2.79 Å, 4 Cl at 3.17–3.38 Å
Mn ×2 at 0.6667 0.3333 0.2479; neighbours 6 F at 2.12 Å
Zn ×1 at 0.0000 0.0000 0.0000; neighbours 6 Cl at 2.47 Å
Cl ×6 at 0.2253 0.0502 0.2365; neighbours 1 Zn at 2.47 Å, 4 Ba at 3.17–3.38 Å
F ×6 at 0.5198 0.3596 0.0121; neighbours 1 Mn at 2.12 Å, 3 Ba at 2.62–2.79 Å
F ×6 at 0.4829 0.6441 0.5136; neighbours 1 Mn at 2.13 Å, 3 Ba at 2.64–2.75 Å
Volume 504.5 Å³ per formula unit, formation energy -2118 kcal/mol

### Ba3SrCl4F4
Space group P4mm (No. 99), 12 atoms in the conventional cell
Cell: a = 4.294 Å, c = 14.256 Å
Ba ×1 at 0.5000 0.5000 0.8973; neighbours 4 F at 2.62 Å, 5 Cl at 3.22 Å
Ba ×1 at 0.0000 0.0000 0.1092; neighbours 4 F at 2.63 Å, 5 Cl at 3.13–3.23 Å
Ba ×1 at 0.0000 0.0000 0.5968; neighbours 4 F at 2.62 Å, 6 Cl at 3.20–3.82 Å
Sr ×1 at 0.5000 0.5000 0.3999; neighbours 4 F at 2.51 Å, 5 Cl at 3.04–3.20 Å
Cl ×1 at 0.5000 0.5000 0.1864; neighbours 1 Sr at 3.04 Å, 4 Ba at 3.23 Å
Cl ×1 at 0.5000 0.5000 0.6717; neighbours 5 Ba at 3.22 Å
Cl ×1 at 0.0000 0.0000 0.3289; neighbours 2 Ba at 3.13–3.82 Å, 4 Sr at 3.20 Å
Cl ×1 at 0.0000 0.0000 0.8210; neighbours 5 Ba at 3.20–3.23 Å
F ×2 at 0.5000 0.0000 0.0029; neighbours 4 Ba at 2.62 Å
F ×2 at 0.5000 0.0000 0.4916; neighbours 2 Sr at 2.51 Å, 2 Ba at 2.62 Å
Volume 262.8 Å³ per formula unit, formation energy -1009 kcal/mol

### Ba3Fe2Cl2O5
Space group I2_13 (No. 199), 48 atoms in the conventional cell
Cell: a = 9.937 Å
Ba ×12 at 0.2500 0.1558 0.5000; neighbours 5 O at 2.59–3.24 Å, 4 Cl at 3.25–3.48 Å
Fe ×8 at 0.6555 0.6555 0.6555; neighbours 4 O at 1.83–1.86 Å
Cl ×8 at 0.5570 0.0570 0.4430; neighbours 6 Ba at 3.25–3.48 Å
O ×8 at 0.2616 0.2616 0.2616; neighbours 1 Fe at 1.83 Å, 3 Ba at 2.59 Å
O ×12 at 0.7500 0.3889 0.0000; neighbours 2 Fe at 1.86 Å, 3 Ba at 2.65–3.24 Å
Volume 245.3 Å³ per formula unit, formation energy -710 kcal/mol

### Ba10Fe8Pt2Cl2O25
Space group P-6m2 (No. 187), 47 atoms in the conventional cell
Cell: a = 5.791 Å, c = 24.665 Å
Ba ×2 at 0.6667 0.3333 0.3792; neighbours 9 O at 2.55–2.99 Å, 1 Cl at 2.98 Å
Ba ×2 at 0.3333 0.6667 0.1233; neighbours 9 O at 2.64–2.95 Å, 1 Cl at 3.04 Å
Ba ×1 at 0.0000 0.0000 0.5000; neighbours 6 O at 2.76 Å, 3 Cl at 3.34 Å
Ba ×1 at 0.0000 0.0000 0.0000; neighbours 9 O at 2.98–3.34 Å, 3 Cl at 3.34 Å
Ba ×2 at 0.6667 0.3333 0.7884; neighbours 12 O at 2.91–3.22 Å
Ba ×2 at 0.3333 0.6667 0.7134; neighbours 12 O at 2.76–3.49 Å
Fe ×2 at 0.6667 0.3333 0.9268; neighbours 4 O at 1.81–1.84 Å
Fe ×2 at 0.3333 0.6667 0.5708; neighbours 3 O at 1.80 Å
Fe ×2 at 0.0000 0.0000 0.1433; neighbours 6 O at 1.94–2.11 Å
Fe ×2 at 0.0000 0.0000 0.3613; neighbours 6 O at 2.00–2.06 Å
Pt ×2 at 0.0000 0.0000 0.7467; neighbours 6 O at 2.00 Å
Cl ×1 at 0.6667 0.3333 0.5000; neighbours 5 Ba at 2.98–3.34 Å
Cl ×1 at 0.3333 0.6667 0.0000; neighbours 5 Ba at 3.04–3.34 Å
O ×6 at 0.1606 0.3212 0.4093; neighbours 2 Fe at 1.80–2.00 Å, 4 Ba at 2.76–3.49 Å
O ×6 at 0.8373 0.6747 0.1010; neighbours 2 Fe at 1.84–1.94 Å, 4 Ba at 2.95–3.22 Å
O ×6 at 0.8467 0.6934 0.3060; neighbours 1 Pt at 2.01 Å, 1 Fe at 2.06 Å, 4 Ba at 2.55–2.95 Å
O ×6 at 0.1542 0.3084 0.2016; neighbours 1 Pt at 2.00 Å, 1 Fe at 2.11 Å, 4 Ba at 2.64–2.91 Å
O ×1 at 0.6667 0.3333 0.0000; neighbours 2 Fe at 1.81 Å, 3 Ba at 3.34 Å
Volume 716.3 Å³ per formula unit, formation energy -2443 kcal/mol

### Ba4Fe12Si8ClO35
Space group P1 (No. 1), 60 atoms in the conventional cell
Cell: a = 8.766 Å, b = 8.767 Å, c = 10.550 Å, α = 71.97 °, β = 77.85 °, γ = 75.42 °
Ba ×1 at 0.5104 0.2704 0.4375; neighbours 11 O at 2.70–3.37 Å
Ba ×1 at 0.0090 0.7697 0.4433; neighbours 10 O at 2.76–2.98 Å, 1 Cl at 3.08 Å
Ba ×1 at 0.9895 0.2285 0.5638; neighbours 11 O at 2.72–3.40 Å
Ba ×1 at 0.4888 0.7305 0.5616; neighbours 11 O at 2.70–3.43 Å
Fe ×1 at 0.3960 0.3798 0.0066; neighbours 6 O at 2.00–2.36 Å
Fe ×1 at 0.8613 0.8896 0.9820; neighbours 5 O at 2.08–2.42 Å, 1 Cl at 2.56 Å
Fe ×1 at 0.1197 0.1478 0.9821; neighbours 5 O at 2.08–2.41 Å, 1 Cl at 2.57 Å
Fe ×1 at 0.6170 0.6004 0.0070; neighbours 6 O at 2.00–2.37 Å
Fe ×1 at 0.7853 0.5713 0.2816; neighbours 5 O at 1.87–1.97 Å
Fe ×1 at 0.2877 0.0742 0.2811; neighbours 5 O at 1.86–1.97 Å
Fe ×1 at 0.7100 0.9283 0.7167; neighbours 5 O at 1.85–1.98 Å
Fe ×1 at 0.2139 0.4313 0.7165; neighbours 5 O at 1.85–1.97 Å
Fe ×1 at 0.7574 0.2428 0.9996; neighbours 6 O at 1.86–2.18 Å
Fe ×1 at 0.2666 0.7413 0.9849; neighbours 5 O at 1.94–2.27 Å, 1 Cl at 2.40 Å
Fe ×1 at 0.0009 0.5029 0.0023; neighbours 6 O at 2.00–2.36 Å
Fe ×1 at 0.4960 0.9982 0.0018; neighbours 6 O at 2.00–2.36 Å
Si ×1 at 0.1765 0.4607 0.2717; neighbours 4 O at 1.60–1.64 Å
Si ×1 at 0.6730 0.9645 0.2710; neighbours 4 O at 1.61–1.64 Å
Si ×1 at 0.8999 0.1914 0.2714; neighbours 4 O at 1.61–1.64 Å
Si ×1 at 0.4034 0.6875 0.2715; neighbours 4 O at 1.60–1.64 Å
Si ×1 at 0.3240 0.0391 0.7293; neighbours 4 O at 1.61–1.64 Å
Si ×1 at 0.8236 0.5367 0.7271; neighbours 4 O at 1.60–1.64 Å
Si ×1 at 0.5994 0.3127 0.7268; neighbours 4 O at 1.60–1.64 Å
Si ×1 at 0.0966 0.8116 0.7296; neighbours 4 O at 1.61–1.64 Å
Cl ×1 at 0.0639 0.8698 0.1327; neighbours 3 Fe at 2.40–2.57 Å, 1 Ba at 3.08 Å
O ×1 at 0.2013 0.4978 0.1081; neighbours 1 Si at 1.63 Å, 3 Fe at 2.04–2.27 Å
O ×1 at 0.6870 0.0175 0.1072; neighbours 1 Si at 1.63 Å, 3 Fe at 2.12–2.26 Å
O ×1 at 0.9289 0.2594 0.1075; neighbours 1 Si at 1.63 Å, 3 Fe at 2.12–2.26 Å
O ×1 at 0.4482 0.7445 0.1079; neighbours 1 Si at 1.63 Å, 3 Fe at 2.04–2.27 Å
O ×1 at 0.3069 0.9930 0.8927; neighbours 1 Si at 1.63 Å, 3 Fe at 2.11–2.22 Å
O ×1 at 0.8008 0.4863 0.8912; neighbours 1 Si at 1.63 Å, 3 Fe at 2.05–2.36 Å
O ×1 at 0.5679 0.2536 0.8911; neighbours 1 Si at 1.63 Å, 3 Fe at 2.05–2.36 Å
O ×1 at 0.0607 0.7469 0.8929; neighbours 1 Si at 1.63 Å, 3 Fe at 2.11–2.23 Å
O ×1 at 0.2454 0.2721 0.3439; neighbours 1 Si at 1.61 Å, 1 Fe at 1.97 Å, 2 Ba at 2.70–2.87 Å
O ×1 at 0.7452 0.7750 0.3361; neighbours 1 Si at 1.61 Å, 1 Fe at 1.97 Å, 2 Ba at 2.76–2.91 Å
O ×1 at 0.0569 0.0864 0.3364; neighbours 1 Si at 1.61 Å, 1 Fe at 1.97 Å, 2 Ba at 2.76–2.92 Å
O ×1 at 0.5558 0.5825 0.3437; neighbours 1 Si at 1.61 Å, 1 Fe at 1.97 Å, 2 Ba at 2.71–2.86 Å
O ×1 at 0.2539 0.2283 0.6610; neighbours 1 Si at 1.61 Å, 1 Fe at 1.97 Å, 2 Ba at 2.72–2.90 Å
O ×1 at 0.7522 0.7258 0.6608; neighbours 1 Si at 1.60 Å, 1 Fe at 1.96 Å, 2 Ba at 2.72–2.86 Å
O ×1 at 0.4434 0.4175 0.6609; neighbours 1 Si at 1.60 Å, 1 Fe at 1.96 Å, 2 Ba at 2.72–2.91 Å
O ×1 at 0.9416 0.9157 0.6609; neighbours 1 Si at 1.61 Å, 1 Fe at 1.98 Å, 2 Ba at 2.72–2.85 Å
O ×1 at 0.7785 0.0627 0.3175; neighbours 2 Si at 1.64 Å, 2 Ba at 2.91–2.97 Å
O ×1 at 0.2830 0.5582 0.3176; neighbours 2 Si at 1.64 Å, 2 Ba at 2.91–2.98 Å
O ×1 at 0.7222 0.4397 0.6758; neighbours 2 Si at 1.64 Å, 2 Ba at 2.88–2.94 Å
O ×1 at 0.2163 0.9416 0.6847; neighbours 2 Si at 1.64 Å, 2 Ba at 2.91–2.96 Å
O ×1 at 0.8045 0.6196 0.0945; neighbours 4 Fe at 1.87–2.42 Å
O ×1 at 0.3326 0.1483 0.0941; neighbours 4 Fe at 1.86–2.41 Å
O ×1 at 0.6731 0.8651 0.9030; neighbours 4 Fe at 1.85–2.37 Å
O ×1 at 0.1833 0.3759 0.9029; neighbours 4 Fe at 1.85–2.36 Å
O ×1 at 0.9976 0.5231 0.3365; neighbours 1 Si at 1.60 Å, 1 Fe at 1.97 Å, 2 Ba at 2.76–2.93 Å
O ×1 at 0.4960 0.0207 0.3436; neighbours 1 Si at 1.61 Å, 1 Fe at 1.97 Å, 2 Ba at 2.71–2.86 Å
O ×1 at 0.8075 0.3316 0.3445; neighbours 1 Si at 1.61 Å, 1 Fe at 1.97 Å, 2 Ba at 2.71–2.87 Å
O ×1 at 0.3088 0.8343 0.3359; neighbours 1 Si at 1.60 Å, 1 Fe at 1.97 Å, 2 Ba at 2.76–2.92 Å
O ×1 at 0.5006 0.9783 0.6583; neighbours 1 Si at 1.61 Å, 1 Fe at 1.96 Å, 2 Ba at 2.70–2.89 Å
O ×1 at 0.0028 0.4798 0.6601; neighbours 1 Si at 1.60 Å, 1 Fe at 1.97 Å, 2 Ba at 2.73–2.85 Å
O ×1 at 0.6901 0.1668 0.6604; neighbours 1 Si at 1.60 Å, 1 Fe at 1.96 Å, 2 Ba at 2.73–2.89 Å
O ×1 at 0.1924 0.6707 0.6581; neighbours 1 Si at 1.61 Å, 1 Fe at 1.97 Å, 2 Ba at 2.70–2.84 Å
O ×1 at 0.5755 0.3752 0.0984; neighbours 3 Fe at 2.00–2.02 Å, 1 Ba at 3.37 Å
O ×1 at 0.4457 0.6012 0.9062; neighbours 3 Fe at 1.94–2.01 Å, 1 Ba at 3.43 Å
O ×1 at 0.9235 0.1238 0.9060; neighbours 3 Fe at 1.86–2.12 Å, 1 Ba at 3.40 Å
Volume 738.4 Å³ per formula unit, formation energy -3489 kcal/mol

### KBa3Ga5Se10Cl2
Space group P1 (No. 1), 21 atoms in the conventional cell
Cell: a = 8.559 Å, b = 8.592 Å, c = 9.792 Å, α = 115.85 °, β = 114.98 °, γ = 90.02 °
K ×1 at 0.4935 0.3497 0.2320; neighbours 2 Cl at 3.10–3.17 Å, 7 Se at 3.35–3.75 Å
Ba ×1 at 0.7459 0.8737 0.2298; neighbours 2 Cl at 3.07–3.15 Å, 8 Se at 3.32–3.83 Å
Ba ×1 at 0.1196 0.5054 0.7761; neighbours 2 Cl at 3.06–3.11 Å, 8 Se at 3.32–4.31 Å
Ba ×1 at 0.6369 0.2399 0.7699; neighbours 2 Cl at 3.06–3.13 Å, 8 Se at 3.32–3.95 Å
Ga ×1 at 0.0729 0.4743 0.3382; neighbours 4 Se at 2.39 Å
Ga ×1 at 0.2569 0.8549 0.3209; neighbours 4 Se at 2.38–2.41 Å
Ga ×1 at 0.1455 0.9345 0.6706; neighbours 4 Se at 2.38–2.41 Å
Ga ×1 at 0.5288 0.7362 0.6630; neighbours 4 Se at 2.38–2.41 Å
Ga ×1 at 0.0058 0.0029 0.0008; neighbours 4 Se at 2.39–2.42 Å
Se ×1 at 0.3503 0.4467 0.5239; neighbours 2 Ga at 2.38 Å, 1 K at 3.35 Å, 2 Ba at 3.65–3.70 Å
Se ×1 at 0.1663 0.0755 0.5118; neighbours 2 Ga at 2.41 Å, 3 Ba at 3.32–3.61 Å
Se ×1 at 0.9346 0.6568 0.4990; neighbours 2 Ga at 2.39 Å, 2 Ba at 3.32–3.70 Å, 1 K at 3.70 Å
Se ×1 at 0.5496 0.8240 0.4680; neighbours 2 Ga at 2.39–2.41 Å, 2 Ba at 3.32–3.55 Å, 1 K at 3.61 Å
Se ×1 at 0.0443 0.5789 0.1412; neighbours 2 Ga at 2.38 Å, 3 Ba at 3.68–3.73 Å
Se ×1 at 0.4432 0.9525 0.8564; neighbours 2 Ga at 2.38 Å, 3 Ba at 3.54–4.31 Å, 1 K at 3.62 Å
Se ×1 at 0.8662 0.1935 0.1545; neighbours 2 Ga at 2.39 Å, 2 Ba at 3.40–3.64 Å, 1 K at 3.70 Å
Se ×1 at 0.2887 0.9400 0.1316; neighbours 2 Ga at 2.38–2.40 Å, 1 K at 3.46 Å, 2 Ba at 3.54–3.72 Å
Se ×1 at 0.0424 0.1453 0.8506; neighbours 2 Ga at 2.39 Å, 2 Ba at 3.40–3.59 Å, 1 K at 3.75 Å
Se ×1 at 0.8070 0.7165 0.8537; neighbours 2 Ga at 2.39–2.42 Å, 3 Ba at 3.40–3.95 Å
Cl ×1 at 0.4992 0.5027 0.9994; neighbours 3 Ba at 3.06 Å, 1 K at 3.10 Å
Cl ×1 at 0.7526 0.2460 0.5085; neighbours 3 Ba at 3.11–3.15 Å, 1 K at 3.17 Å
Volume 572.3 Å³ per formula unit, formation energy -733 kcal/mol

### Ba2GdCl7
Space group P2_1/c (No. 14), 40 atoms in the conventional cell
Cell: a = 6.770 Å, b = 15.491 Å, c = 10.487 Å, β = 90.69 °
Ba ×4 at 0.7647 0.0615 0.1751; neighbours 10 Cl at 3.08–4.00 Å
Ba ×4 at 0.2364 0.2790 0.9488; neighbours 10 Cl at 3.08–3.91 Å
Gd ×4 at 0.7182 0.1265 0.7156; neighbours 7 Cl at 2.68–2.79 Å
Cl ×4 at 0.7861 0.1430 0.4637; neighbours 1 Gd at 2.70 Å, 3 Ba at 3.28–3.91 Å
Cl ×4 at 0.3620 0.0698 0.6215; neighbours 1 Gd at 2.74 Å, 2 Ba at 3.08 Å
Cl ×4 at 0.7962 0.9567 0.7118; neighbours 1 Gd at 2.68 Å, 3 Ba at 3.20–4.00 Å
Cl ×4 at 0.4963 0.3967 0.4293; neighbours 1 Gd at 2.74 Å, 3 Ba at 3.20–3.29 Å
Cl ×4 at 0.9918 0.2419 0.1950; neighbours 1 Gd at 2.76 Å, 3 Ba at 3.13–3.20 Å
Cl ×4 at 0.4968 0.2265 0.2018; neighbours 1 Gd at 2.73 Å, 3 Ba at 3.15–3.27 Å
Cl ×4 at 0.9897 0.3957 0.4158; neighbours 1 Gd at 2.79 Å, 3 Ba at 3.20–3.21 Å
Volume 274.9 Å³ per formula unit, formation energy -660 kcal/mol

### NaBa4Ge3S10Cl
Space group P6_3 (No. 173), 38 atoms in the conventional cell
Cell: a = 9.771 Å, c = 12.101 Å
Ba ×6 at 0.9128 0.6500 0.1351; neighbours 8 S at 2.92–3.95 Å, 1 Cl at 3.09 Å
Ba ×2 at 0.6667 0.3333 0.4455; neighbours 10 S at 2.97–4.03 Å
Na ×2 at 0.0000 0.0000 0.3856; neighbours 3 S at 2.76 Å, 2 Cl at 2.89–3.16 Å
Ge ×6 at 0.1201 0.4449 0.2971; neighbours 4 S at 2.15–2.27 Å
S ×6 at 0.1127 0.6575 0.3624; neighbours 2 Ge at 2.26 Å, 3 Ba at 3.35–4.03 Å
S ×6 at 0.0915 0.4193 0.1205; neighbours 1 Ge at 2.15 Å, 4 Ba at 3.19–3.55 Å
S ×6 at 0.9387 0.2466 0.3903; neighbours 1 Ge at 2.18 Å, 1 Na at 2.76 Å, 3 Ba at 3.23–3.57 Å
S ×2 at 0.6667 0.3333 0.2004; neighbours 4 Ba at 2.92–2.97 Å
Cl ×2 at 0.0000 0.0000 0.1472; neighbours 2 Na at 2.89–3.16 Å, 3 Ba at 3.09 Å
Volume 500.3 Å³ per formula unit, formation energy -689 kcal/mol

---

Crystal structure (±0.03 eV per atom)

### BaCl2O
Space group Pnma (No. 62), 16 atoms in the conventional cell
Cell: a = 10.646 Å, b = 5.069 Å, c = 7.956 Å
Ba ×4; neighbours 2 O at 2.79 Å, 7 Cl at 3.10–3.20 Å
Cl ×4; neighbours 4 Ba at 3.10–3.20 Å
Cl ×4; neighbours 3 Ba at 3.13–3.17 Å
O ×4; neighbours 2 Ba at 2.79 Å
Volume 107.3 Å³ per formula unit, formation energy -6.51 eV per formula unit

---

Reaction energies between solids at 0 K

3 BaCl2 + Gd2O3 ⟶ 3 BaO + 2 GdCl3   745 ± 20 kJ/mol
Li2O + MgI2 ⟶ 2 LiI + MgO   -179 ± 10 kJ/mol
K2O + BeSe ⟶ K2Se + BeO   -428 ± 14 kJ/mol
2 BaO + HfS2 ⟶ 2 BaS + HfO2   -448 ± 15 kJ/mol

---

Lowest-energy products of mixtures of solids, 0 K

BaCl2 + RhCl3: no products of lower energy found

Lu2S3 + 2 Ti = 2 LuS + Ti2S
Formation energies (eV): Lu2S3 -11.69; Ti 0.00; LuS -4.19; Ti2S -3.58.
ΔE = 2×(-4.19) + 1×(-3.58) − 1×(-11.69) − 2×(0.00) = -0.27 ± 0.2 eV

2 BI3 + 3 Mn = 2 B + 3 MnI2
Formation energies (eV): BI3 -0.414; Mn 0.000; B 0.000; MnI2 -2.698.
ΔE = 2×(0.000) + 3×(-2.698) − 2×(-0.414) − 3×(0.000) ≈ -7.27 ± 0.2 eV

---

BaCl2 + Na: no products of lower energy found

PdSe + MoSe2: no products of lower energy found

InF3 + Cr -> In + CrF3
Formation energies (kJ/mol): InF3 -1061; Cr 0; In 0; CrF3 -1148.
ΔE = 1×(0) + 1×(-1148) − 1×(-1061) − 1×(0) = -87 ± 10 kJ/mol

---

Bond lengths by coordination number

bond,neighbours,"average length, median (Å)","average length, middle 80% (Å)",crystals,example
Ba–Cl,6,3.12,3.09–3.13,5,Ba6YCl15
Ba–Cl,8,3.16,3.12–3.21,20,Cs2BaCl4
Ba–Cl,9,3.21,3.19–3.31,11,BaLaCl5
Ba–Cl,10,3.30,3.27–3.33,7,Ba3La2Cl12